# Crystal structures (computed, machine-learned potential, ±5 kJ/mol per atom)

### Rb4NpS2ClO10
Space group P2/c (No. 13), 36 atoms in the conventional cell
Cell: a = 10.395 Å, b = 4.576 Å, c = 16.055 Å, β = 116.43 °
Rb ×4 at 0.6628 0.2353 0.1047; neighbours 7 O at 2.79–3.19 Å, 1 Cl at 3.24 Å
Rb ×4 at 0.0636 0.7705 0.1287; neighbours 6 O at 2.85–3.70 Å, 2 Cl at 3.25–3.27 Å
Np ×2 at 0.5000 0.2576 0.7500; neighbours 8 O at 1.83–2.67 Å
S ×4 at 0.3013 0.6552 0.5736; neighbours 4 O at 1.46–1.50 Å
Cl ×2 at 0.0000 0.7319 0.7500; neighbours 6 Rb at 3.24–3.27 Å
O ×4 at 0.6457 0.2598 0.7151; neighbours 1 Np at 1.83 Å, 3 Rb at 2.93–2.97 Å
O ×4 at 0.1584 0.2548 0.0590; neighbours 1 S at 1.46 Å, 3 Rb at 2.85–2.96 Å
O ×4 at 0.6672 0.2562 0.5027; neighbours 1 S at 1.46 Å, 4 Rb at 2.79–3.70 Å
O ×4 at 0.6838 0.6676 0.4143; neighbours 1 S at 1.49 Å, 1 Np at 2.50 Å, 2 Rb at 3.03–3.19 Å
O ×4 at 0.5855 0.7706 0.8356; neighbours 1 S at 1.50 Å, 2 Np at 2.56–2.67 Å, 1 Rb at 3.13 Å
Volume 341.9 Å³ per formula unit, formation energy -4061 kJ/mol

### La2AlIn
Space group Imm2 (No. 44), 8 atoms in the conventional cell
Cell: a = 3.879 Å, b = 9.515 Å, c = 6.605 Å
La ×4 at 0.0000 0.2949 0.8311; neighbours 3 Al at 3.23 Å, 4 In at 3.44–4.24 Å, 7 La at 3.88–3.92 Å
Al ×2 at 0.5000 0.5000 0.5760; neighbours 2 In at 2.84 Å, 6 La at 3.23 Å
In ×2 at 0.0000 0.5000 0.2620; neighbours 2 Al at 2.84 Å, 8 La at 3.44–4.24 Å
Volume 121.9 Å³ per formula unit, formation energy -127 kJ/mol

### Ca3Au
Space group Pnma (No. 62), 16 atoms in the conventional cell
Cell: a = 7.831 Å, b = 9.823 Å, c = 6.744 Å
Ca ×4 at 0.0351 0.7500 0.6405; neighbours 2 Au at 2.97–3.03 Å, 12 Ca at 3.74–4.18 Å
Ca ×8 at 0.1741 0.5636 0.1605; neighbours 3 Au at 3.05–3.42 Å, 11 Ca at 3.66–4.10 Å
Au ×4 at 0.3769 0.7500 0.4490; neighbours 8 Ca at 2.97–3.42 Å
Volume 129.7 Å³ per formula unit, formation energy -155 kJ/mol

* * *

# Crystal structure

### Ca2HgPb
Space group Fm-3m (No. 225), 16 atoms in the conventional cell
Cell: a = 7.629 Å
Ca ×8; neighbours 4 Pb at 3.30 Å, 4 Hg at 3.30 Å, 6 Ca at 3.81 Å
Hg ×4; neighbours 8 Ca at 3.30 Å
Pb ×4; neighbours 8 Ca at 3.30 Å
Volume 111.0 Å³ per formula unit, formation energy -257 kJ/mol